## Crystal structures of Co2HgO4 (computed, ±5 kJ/mol)

1) P-1, 79.1 Å³ per formula unit, energy above the lowest 0.0 kJ/mol; a = 4.882 Å, b = 5.644 Å, c = 11.490 Å, α = 89.9 °, β = 87.7 °, γ = 89.9 °
   Co: 6 O at 1.87–1.94 Å
   Hg: 3 O at 2.01–2.78 Å
   O: 3 Co at 1.87–1.94 Å, 0 to 1 Hg at 2.01–2.78 Å
2) Fd-3m, 73.7 Å³ per formula unit, energy above the lowest 10.8 kJ/mol; a = 8.384 Å
   Co: 6 O at 1.93 Å
   Hg: 4 O at 2.14 Å
   O: 3 Co at 1.93 Å, 1 Hg at 2.14 Å

* * *

## Crystal structures of Co2La2O5 (±1.4 kcal/mol)

a) Ima2, 121.6 Å³ per formula unit, energy above the lowest 0.0 kcal/mol; a = 15.749 Å, b = 5.717 Å, c = 5.401 Å
   La (0.890, 0.519, 0.496): 8 O at 2.37–2.94 Å
   Co (0.500, 0.000, 0.490): 6 O at 1.98–2.25 Å
   Co (0.750, 0.440, 0.033): 4 O at 1.93–2.04 Å
   O (0.515, 0.255, 0.245): 2 Co at 1.98 Å, 4 La at 2.53–2.73 Å
   O (0.860, 0.575, 0.963): 2 Co at 1.93–2.25 Å, 3 La at 2.37–2.94 Å
   O (0.750, 0.388, 0.406): 2 Co at 2.00–2.04 Å, 2 La at 2.38 Å
b) Pnma, 121.7 Å³ per formula unit, energy above the lowest 0.0 kcal/mol; a = 5.407 Å, b = 15.752 Å, c = 5.717 Å
   La (0.991, 0.890, 0.481): 8 O at 2.37–2.97 Å
   Co (0.500, 0.000, 0.500): 6 O at 1.98–2.25 Å
   Co (0.457, 0.750, 0.559): 4 O at 1.94–2.03 Å
   O (0.757, 0.015, 0.257): 2 Co at 1.98 Å, 4 La at 2.52–2.80 Å
   O (0.529, 0.860, 0.424): 2 Co at 1.94–2.25 Å, 3 La at 2.37–2.97 Å
   O (0.085, 0.750, 0.612): 2 Co at 2.00–2.03 Å, 2 La at 2.38 Å